Crystal structures (calculated, machine-learned potential, ±0.05 eV/atom)

### SmCrB4
Space group Pbam (No. 55), 24 atoms in the conventional cell
Cell: a = 5.972 Å, b = 11.552 Å, c = 3.491 Å
Sm ×4; neighbours 14 B at 2.64–2.77 Å, 4 Cr at 3.07–3.11 Å, 5 Sm at 3.49–3.79 Å
Cr ×4; neighbours 10 B at 2.27–2.33 Å, 1 Cr at 2.35 Å, 4 Sm at 3.07–3.11 Å
B ×4; neighbours 3 B at 1.81–1.87 Å, 2 Cr at 2.31 Å, 4 Sm at 2.72–2.75 Å
B ×4; neighbours 3 B at 1.74–1.83 Å, 2 Cr at 2.32 Å, 4 Sm at 2.71–2.75 Å
B ×4; neighbours 3 B at 1.72–1.74 Å, 4 Cr at 2.27 Å, 2 Sm at 2.64 Å
B ×4; neighbours 3 B at 1.74–1.87 Å, 2 Cr at 2.33 Å, 4 Sm at 2.68–2.77 Å
Volume 60.2 Å³ per formula unit, formation energy −0.635 eV/atom

---

### TaCrB4
Space group P6/mmm (No. 191), 6 atoms in the conventional cell
Cell: a = 3.042 Å, c = 6.329 Å
Ta ×1; neighbours 12 B at 2.42 Å, 6 Ta at 3.04 Å, 2 Cr at 3.16 Å
Cr ×1; neighbours 12 B at 2.31 Å, 6 Cr at 3.04 Å, 2 Ta at 3.16 Å
B ×4; neighbours 3 B at 1.76 Å, 3 Cr at 2.31 Å, 3 Ta at 2.42 Å
Volume 50.7 Å³ per formula unit, formation energy −0.526 eV/atom

---

### TbCrB4
Space group Pbam (No. 55), 24 atoms in the conventional cell
Cell: a = 5.926 Å, b = 11.459 Å, c = 3.449 Å
Tb ×4; neighbours 14 B at 2.61–2.74 Å, 4 Cr at 3.04–3.08 Å, 5 Tb at 3.45–3.76 Å
Cr ×4; neighbours 10 B at 2.25–2.32 Å, 3 Cr at 2.35–3.45 Å, 4 Tb at 3.04–3.08 Å
B ×4; neighbours 3 B at 1.80–1.83 Å, 2 Cr at 2.29 Å, 4 Tb at 2.69–2.72 Å
B ×4; neighbours 3 B at 1.73–1.80 Å, 2 Cr at 2.30 Å, 4 Tb at 2.69–2.72 Å
B ×4; neighbours 3 B at 1.72–1.74 Å, 4 Cr at 2.25 Å, 2 Tb at 2.61 Å
B ×4; neighbours 3 B at 1.74–1.83 Å, 2 Cr at 2.32 Å, 4 Tb at 2.65–2.74 Å
Volume 58.5 Å³ per formula unit, formation energy −0.683 eV/atom


Crystal structures (±5 kJ/mol per atom)

TiCrB4
Space group P6/mmm (No. 191), 6 atoms in the conventional cell
Cell: a = 3.006 Å, c = 6.194 Å
Ti ×1 at 0.0000 0.0000 0.5000; neighbours 12 B at 2.35 Å, 6 Ti at 3.01 Å, 2 Cr at 3.10 Å
Cr ×1 at 0.0000 0.0000 0.0000; neighbours 12 B at 2.30 Å, 6 Cr at 3.01 Å, 2 Ti at 3.10 Å
B ×4 at 0.3333 0.6667 0.7565; neighbours 3 B at 1.74 Å, 3 Cr at 2.30 Å, 3 Ti at 2.35 Å
Volume 48.5 Å³ per formula unit, formation energy −396 kJ/mol

V9Cr3B8
Space group P2/m (No. 10), 20 atoms in the conventional cell
Cell: a = 5.659 Å, b = 3.004 Å, c = 11.319 Å, β = 90.00 °
V ×2 at 0.3224 0.5000 0.0903; neighbours 6 B at 2.25–2.27 Å, 2 Cr at 2.56 Å, 9 V at 2.57–3.00 Å
V ×2 at 0.3217 0.5000 0.5890; neighbours 6 B at 2.25 Å, 4 Cr at 2.56 Å, 7 V at 2.85–3.00 Å
V ×2 at 0.1800 0.5000 0.8378; neighbours 6 B at 2.25 Å, 2 Cr at 2.56 Å, 9 V at 2.58–3.00 Å
V ×2 at 0.1786 0.5000 0.3401; neighbours 6 B at 2.24–2.26 Å, 4 Cr at 2.56 Å, 7 V at 2.86–3.00 Å
V ×1 at 0.0000 0.0000 0.0000; neighbours 4 B at 2.29 Å, 10 V at 2.57–3.00 Å
Cr ×1 at 0.0000 0.0000 0.5000; neighbours 4 B at 2.27 Å, 8 V at 2.56 Å, 2 Cr at 3.00 Å
Cr ×2 at 0.5002 0.0000 0.7492; neighbours 4 B at 2.28 Å, 8 V at 2.56 Å, 2 Cr at 3.00 Å
B ×2 at 0.8873 0.0000 0.8047; neighbours 1 B at 1.80 Å, 7 V at 2.25–2.30 Å, 1 Cr at 2.28 Å
B ×2 at 0.8876 0.0000 0.3070; neighbours 1 B at 1.80 Å, 6 V at 2.25 Å, 2 Cr at 2.27 Å
B ×2 at 0.6110 0.0000 0.0565; neighbours 1 B at 1.79 Å, 7 V at 2.25–2.29 Å, 1 Cr at 2.29 Å
B ×2 at 0.6124 0.0000 0.5561; neighbours 1 B at 1.80 Å, 6 V at 2.24 Å, 2 Cr at 2.28 Å
Volume 192.5 Å³ per formula unit, formation energy −1313 kJ/mol

VCrB2
Space group Amm2 (No. 38), 8 atoms in the conventional cell
Cell: a = 2.935 Å, b = 2.996 Å, c = 7.930 Å
V ×2 at 0.0000 0.5000 0.6474; neighbours 7 B at 2.20–2.29 Å, 6 Cr at 2.66–2.76 Å, 4 V at 2.94–3.00 Å
Cr ×2 at 0.5000 0.0000 0.8532; neighbours 7 B at 2.20–2.30 Å, 6 V at 2.66–2.76 Å, 4 Cr at 2.94–3.00 Å
B ×2 at 0.5000 0.0000 0.5626; neighbours 2 B at 1.77 Å, 4 V at 2.20 Å, 3 Cr at 2.24–2.30 Å
B ×2 at 0.0000 0.5000 0.9368; neighbours 2 B at 1.77 Å, 4 Cr at 2.20 Å, 3 V at 2.24–2.29 Å
Volume 34.9 Å³ per formula unit, formation energy −254 kJ/mol

CrWB
Space group Fmmm (No. 69), 24 atoms in the conventional cell
Cell: a = 4.551 Å, b = 7.610 Å, c = 7.684 Å
Cr ×8 at 0.0000 0.3272 0.0000; neighbours 4 B at 2.31 Å, 3 Cr at 2.56–2.63 Å, 8 W at 2.80–2.92 Å
B ×8 at 0.7500 0.2500 0.2500; neighbours 4 W at 2.31 Å, 4 Cr at 2.31 Å
W ×8 at 0.5000 0.5000 0.1663; neighbours 4 B at 2.31 Å, 5 W at 2.56–4.02 Å, 8 Cr at 2.80–2.92 Å
Volume 33.3 Å³ per formula unit, formation energy −67 kJ/mol